Crystal structures (computed, ±5 kJ/mol per atom)

Ir11Zn6B5
Space group Pmm2 (No. 25), 22 atoms in the conventional cell
Cell: a = 2.861 Å, b = 11.265 Å, c = 8.412 Å
Zn ×1 at 0.0000 0.0000 0.6558
Zn ×1 at 0.0000 0.0000 0.3543
Zn ×1 at 0.0000 0.0000 0.0000
Zn ×1 at 0.0000 0.5000 0.4861
Zn ×2 at 0.0000 0.6993 0.0098
B ×2 at 0.0000 0.7667 0.6823
B ×2 at 0.0000 0.7562 0.3156
B ×1 at 0.0000 0.5000 0.8211
Ir ×2 at 0.5000 0.8189 0.4996
Ir ×2 at 0.5000 0.8507 0.8328
Ir ×2 at 0.5000 0.8570 0.1742
Ir ×2 at 0.5000 0.6212 0.7048
Ir ×2 at 0.5000 0.6197 0.2752
Ir ×1 at 0.5000 0.5000 0.0022
Volume 271.1 Å³ per formula unit, formation energy -537 kJ/mol

---

K3B17
Space group I4/mmm (No. 139), 80 atoms in the conventional cell
Cell: a = 5.968 Å, c = 25.130 Å
K ×4 at 0.0000 0.5000 0.0000
K ×8 at 0.0000 0.5000 0.8320
B ×16 at 0.1524 0.8476 0.7503
B ×16 at 0.3511 0.6489 0.9136
B ×4 at 0.5000 0.5000 0.7959
B ×4 at 0.5000 0.5000 0.8647
B ×4 at 0.5000 0.5000 0.9654
B ×16 at 0.8493 0.1507 0.9204
B ×4 at 0.0000 0.0000 0.7919
B ×4 at 0.0000 0.0000 0.9661
Volume 223.8 Å³ per formula unit, formation energy 173 kJ/mol

---

KB
Space group Fm-3m (No. 225), 8 atoms in the conventional cell
Cell: a = 6.277 Å
K ×4 at 0.5000 0.0000 0.5000
B ×4 at 0.5000 0.0000 0.0000
Volume 61.8 Å³ per formula unit, formation energy 391 kJ/mol
Same arrangement of atoms: ThSb, TmP, NdAs, LuP

---

K2La2B2O7
Space group P2_1/c (No. 14), 52 atoms in the conventional cell
Cell: a = 11.371 Å, b = 6.663 Å, c = 10.775 Å, β = 117.22 °
K ×4 at 0.0324 0.9380 0.2649
K ×4 at 0.8827 0.7556 0.4450
La ×4 at 0.4807 0.4558 0.1796
La ×4 at 0.6792 0.0831 0.0863
B ×4 at 0.8062 0.2529 0.4123
B ×4 at 0.6974 0.6546 0.1458
O ×4 at 0.8793 0.3503 0.5367
O ×4 at 0.8597 0.1523 0.3390
O ×4 at 0.6505 0.4670 0.0880
O ×4 at 0.8021 0.7463 0.1415
O ×4 at 0.3663 0.2532 0.2878
O ×4 at 0.4726 0.1207 0.0978
O ×4 at 0.6676 0.2572 0.3614
Volume 181.5 Å³ per formula unit, formation energy -3861 kJ/mol

---

K9Li3Nd3B7O21
Space group P2/c (No. 13), 86 atoms in the conventional cell
Cell: a = 11.323 Å, b = 9.968 Å, c = 12.387 Å, β = 122.31 °
K ×4 at 0.8306 0.9259 0.4150
K ×4 at 0.6113 0.5390 0.9426
K ×4 at 0.9098 0.3857 0.0515
K ×4 at 0.3368 0.9041 0.4333
K ×2 at 0.0000 0.0764 0.2500
Li ×2 at 0.5000 0.0842 0.7500
Li ×4 at 0.4080 0.2986 0.7739
Nd ×2 at 0.0000 0.6818 0.2500
Nd ×4 at 0.7099 0.2883 0.2407
B ×4 at 0.9010 0.2186 0.5038
B ×4 at 0.7636 0.5708 0.2436
B ×4 at 0.6344 0.2309 0.9925
B ×2 at 0.5000 0.1349 0.2500
O ×4 at 0.8666 0.3510 0.5078
O ×2 at 0.5000 0.2739 0.2500
O ×4 at 0.4066 0.0678 0.2696
O ×4 at 0.5999 0.2175 0.8698
O ×4 at 0.7846 0.7076 0.2483
O ×4 at 0.8530 0.4840 0.2330
O ×4 at 0.9112 0.1767 0.4027
O ×4 at 0.6544 0.5191 0.2487
O ×4 at 0.9256 0.8657 0.1014
O ×4 at 0.5444 0.2972 0.0181
O ×4 at 0.7594 0.1842 0.0950
Volume 590.8 Å³ per formula unit, formation energy -11301 kJ/mol

---

KLiB4O7
Space group P2_12_12_1 (No. 19), 104 atoms in the conventional cell
Cell: a = 8.457 Å, b = 11.099 Å, c = 12.522 Å
K ×4 at 0.3556 0.4569 0.5964
K ×4 at 0.6873 0.3759 0.3065
Li ×4 at 0.7460 0.6699 0.2970
Li ×4 at 0.0680 0.6429 0.3820
B ×4 at 0.3376 0.7314 0.4975
B ×4 at 0.4072 0.6040 0.3437
B ×4 at 0.2155 0.4288 0.3339
B ×4 at 0.0536 0.2482 0.3092
B ×4 at 0.0006 0.3837 0.4652
B ×4 at 0.9820 0.3642 0.6623
B ×4 at 0.7869 0.4846 0.5703
B ×4 at 0.6018 0.6329 0.4916
O ×4 at 0.2929 0.6783 0.4040
O ×4 at 0.4684 0.6823 0.2567
O ×4 at 0.3270 0.5017 0.2912
O ×4 at 0.1875 0.3203 0.2832
O ×4 at 0.0289 0.1509 0.2513
O ×4 at 0.9627 0.2834 0.3949
O ×4 at 0.1269 0.4612 0.4205
O ×4 at 0.8591 0.4585 0.4767
O ×4 at 0.0560 0.3384 0.5695
O ×4 at 0.8461 0.4348 0.6652
O ×4 at 0.6623 0.5590 0.5808
O ×4 at 0.5301 0.5577 0.4116
O ×4 at 0.7336 0.7016 0.4444
O ×4 at 0.4858 0.7171 0.5386
Volume 146.9 Å³ per formula unit, formation energy -3387 kJ/mol